# Relaxed crystal structure (calculated, ±1.2 kcal/mol per atom)

### Mg2Ti
Space group C2/m (No. 12), 12 atoms in the conventional cell
Cell: a = 11.528 Å, b = 2.955 Å, c = 7.380 Å, β = 103.12 °
Mg ×4 at 0.3601 0.5000 0.4817
Mg ×4 at 0.4686 0.0000 0.1842
Ti ×4 at 0.2027 0.0000 0.1253
Volume 61.2 Å³ per formula unit, formation energy 10 kcal/mol